## Relaxed crystal structures (computed, ±0.05 eV per atom)

### Li2NiMn3O8
Space group R-3m (No. 166), 42 atoms in the conventional cell
Cell: a = 5.697 Å, c = 14.370 Å
Li ×6 at 0.6667 0.3333 0.2134; neighbours 4 O at 1.91–2.05 Å
Mn ×9 at 0.1667 0.8333 0.3333; neighbours 6 O at 1.89–1.93 Å
Ni ×3 at 0.0000 0.0000 0.5000; neighbours 6 O at 2.03 Å
O ×18 at 0.8472 0.1528 0.4056; neighbours 2 Mn at 1.89 Å, 1 Li at 1.91 Å, 1 Ni at 2.03 Å
O ×6 at 0.0000 0.0000 0.2626; neighbours 3 Mn at 1.93 Å, 1 Li at 2.05 Å
Volume 134.6 Å³ per formula unit, formation energy -27.40 eV per formula unit
Same arrangement of atoms: Mg2Y3WS8, Mg2Lu3WS8, Mg2Fe3WS8, Mg2Sm3VS8

### Ca10Ge6F
Space group I-42m (No. 121), 34 atoms in the conventional cell
Cell: a = 7.689 Å, c = 14.604 Å
Ca ×4 at 0.5000 0.0000 0.7500; neighbours 6 Ge at 3.07–3.65 Å, 8 Ca at 3.50–3.59 Å
Ca ×8 at 0.3340 0.6660 0.6016; neighbours 1 F at 2.34 Å, 5 Ge at 3.13–3.23 Å, 8 Ca at 3.52–4.22 Å
Ca ×8 at 0.8228 0.8228 0.6093; neighbours 5 Ge at 3.06–3.25 Å, 11 Ca at 3.50–4.22 Å
Ge ×4 at 0.5000 0.0000 0.5000; neighbours 10 Ca at 3.23–3.65 Å
Ge ×8 at 0.1188 0.8812 0.7468; neighbours 1 Ge at 2.58 Å, 8 Ca at 3.06–3.16 Å
F ×2 at 0.5000 0.5000 0.5000; neighbours 4 Ca at 2.34 Å
Volume 431.7 Å³ per formula unit, formation energy -16.42 eV per formula unit

### ScRu3
Space group I4/mmm (No. 139), 8 atoms in the conventional cell
Cell: a = 3.852 Å, c = 7.989 Å
Sc ×2 at 0.5000 0.5000 0.5000; neighbours 12 Ru at 2.72–2.77 Å, 4 Sc at 3.85 Å
Ru ×4 at 0.0000 0.5000 0.2500; neighbours 8 Ru at 2.72–2.77 Å, 4 Sc at 2.77 Å
Ru ×2 at 0.5000 0.5000 0.0000; neighbours 4 Sc at 2.72 Å, 8 Ru at 2.77 Å
Volume 59.3 Å³ per formula unit, formation energy -0.01 eV per formula unit
Same arrangement of atoms: Y3Th

### Mn2HO4
Space group Pmc2_1 (No. 26), 14 atoms in the conventional cell
Cell: a = 2.860 Å, b = 4.475 Å, c = 10.028 Å
Mn ×2 at 0.0000 0.2568 0.6413; neighbours 6 O at 1.90–2.27 Å
Mn ×2 at 0.5000 0.2813 0.3694; neighbours 6 O at 1.86–1.95 Å
H ×2 at 0.0000 0.7319 0.4231; neighbours 1 O at 0.98 Å
O ×2 at 0.0000 0.5190 0.4478; neighbours 1 H at 0.98 Å, 3 Mn at 1.95–2.27 Å
O ×2 at 0.5000 0.0823 0.5382; neighbours 3 Mn at 1.91–1.93 Å
O ×2 at 0.0000 0.9492 0.8094; neighbours 3 Mn at 1.86–2.18 Å
O ×2 at 0.5000 0.5288 0.2205; neighbours 3 Mn at 1.86–1.90 Å
Volume 64.2 Å³ per formula unit, formation energy -12.25 eV per formula unit